KScS2O8 polymorphs (computed, ±7 meV/atom)

1) P-3, 167.1 Å³ per formula unit, energy above the lowest 2 meV/atom; a = 4.969 Å, c = 7.814 Å
   K (0.000, 0.000, 0.500): 12 O at 2.95–3.12 Å
   Sc (0.000, 0.000, 0.000): 6 O at 2.07 Å
   S (0.667, 0.333, 0.772): 4 O at 1.44–1.48 Å
   O (0.719, 0.085, 0.839): 1 S at 1.48 Å, 1 Sc at 2.07 Å, 1 K at 3.12 Å
   O (0.667, 0.333, 0.588): 1 S at 1.44 Å, 3 K at 2.95 Å
2) C2/m, 172.8 Å³ per formula unit, energy above the lowest 0 meV/atom; a = 8.388 Å, b = 5.267 Å, c = 7.843 Å, β = 94.0 °
   K (0.000, 0.000, 0.500): 10 O at 2.83–3.18 Å
   Sc (0.500, 0.500, 0.000): 6 O at 2.04–2.09 Å
   S (0.368, 0.000, 0.214): 4 O at 1.44–1.48 Å
   O (0.311, 0.000, 0.382): 1 S at 1.44 Å, 3 K at 2.83–3.18 Å
   O (0.468, 0.228, 0.189): 1 S at 1.48 Å, 1 Sc at 2.09 Å, 1 K at 2.83 Å
   O (0.238, 0.000, 0.077): 1 S at 1.47 Å, 1 Sc at 2.04 Å


K3ScM6 (Fm-3m), M = Cl, Br and I (±3 kJ/mol per atom)

- K3ScCl6: a 10.684 Å, volume per formula unit 304.9 Å³, M–Sc distance 2.46 Å, formation energy -2239 kJ/mol
- K3ScBr6: a 11.271 Å, volume per formula unit 357.9 Å³, M–Sc distance 2.61 Å, formation energy -1864 kJ/mol
- K3ScI6: a 12.163 Å, volume per formula unit 449.8 Å³, M–Sc distance 2.85 Å, formation energy -1437 kJ/mol